Crystal structures (calculated, ±1.2 kcal/mol per atom)

### OsBiSb2
Space group Fm-3m (No. 225), 16 atoms in the conventional cell
Cell: a = 7.078 Å
Bi ×4 at 0.0000 0.0000 0.5000; neighbours 8 Sb at 3.06 Å, 6 Os at 3.54 Å
Sb ×8 at 0.7500 0.2500 0.2500; neighbours 4 Bi at 3.06 Å, 4 Os at 3.06 Å
Os ×4 at 0.5000 0.0000 0.5000; neighbours 8 Sb at 3.06 Å, 6 Bi at 3.54 Å
Volume 88.7 Å³ per formula unit, formation energy 75 kcal/mol

### Bi3P
Space group P2_1 (No. 4), 8 atoms in the conventional cell
Cell: a = 6.199 Å, b = 5.710 Å, c = 6.895 Å, β = 107.60 °
Bi ×2 at 0.8856 0.7577 0.7646; neighbours 3 P at 2.81–2.99 Å, 2 Bi at 3.10–3.41 Å
Bi ×2 at 0.3085 0.7508 0.6145; neighbours 1 P at 2.88 Å, 5 Bi at 3.10–3.59 Å
Bi ×2 at 0.5693 0.7496 0.1550; neighbours 1 P at 2.69 Å, 5 Bi at 3.24–3.59 Å
P ×2 at 0.8562 0.2418 0.8238; neighbours 5 Bi at 2.69–2.99 Å
Volume 116.3 Å³ per formula unit, formation energy 16 kcal/mol

### BiPS4
Space group Ibca (No. 73), 96 atoms in the conventional cell
Cell: a = 10.490 Å, b = 11.075 Å, c = 19.707 Å
Bi ×8 at 0.0000 0.2500 0.8925; neighbours 8 S at 2.68–3.30 Å
Bi ×8 at 0.5000 0.7500 0.6507; neighbours 6 S at 2.72–3.00 Å
P ×8 at 0.5295 0.0000 0.7500; neighbours 4 S at 2.03–2.06 Å
P ×8 at 0.7500 0.2846 0.0000; neighbours 4 S at 2.04 Å
S ×16 at 0.0918 0.8915 0.5086; neighbours 1 P at 2.05 Å, 1 Bi at 2.68 Å
S ×16 at 0.6407 0.8473 0.7530; neighbours 1 P at 2.06 Å, 2 Bi at 2.72–3.30 Å
S ×16 at 0.4212 0.0107 0.8352; neighbours 1 P at 2.03 Å, 2 Bi at 2.79–3.21 Å
S ×16 at 0.2459 0.8223 0.9158; neighbours 1 P at 2.04 Å, 2 Bi at 2.82–3.00 Å
Volume 143.1 Å³ per formula unit, formation energy -43 kcal/mol

### Tl3Bi3P4S16
Space group P2_1/c (No. 14), 208 atoms in the conventional cell
Cell: a = 20.785 Å, b = 13.146 Å, c = 22.231 Å, β = 118.70 °
Tl ×4 at 0.0204 0.4508 0.6524; neighbours 8 S at 3.12–3.61 Å
Tl ×4 at 0.9089 0.2622 0.8316; neighbours 5 S at 3.03–3.55 Å
Tl ×4 at 0.1269 0.0445 0.6399; neighbours 7 S at 3.06–3.39 Å
Tl ×4 at 0.6400 0.0140 0.6521; neighbours 7 S at 3.11–3.55 Å
Tl ×4 at 0.3896 0.3305 0.3304; neighbours 4 S at 3.05–3.45 Å
Tl ×4 at 0.4874 0.4614 0.6574; neighbours 6 S at 3.03–3.31 Å
Bi ×4 at 0.1634 0.2622 0.8451; neighbours 7 S at 2.77–3.04 Å
Bi ×4 at 0.3169 0.7646 0.1567; neighbours 7 S at 2.73–3.13 Å
Bi ×4 at 0.3726 0.0996 0.5588; neighbours 8 S at 2.70–3.33 Å
Bi ×4 at 0.2093 0.3438 0.5621; neighbours 8 S at 2.67–3.36 Å
Bi ×4 at 0.1495 0.8438 0.4329; neighbours 8 S at 2.68–3.28 Å
Bi ×4 at 0.3097 0.8935 0.9359; neighbours 8 S at 2.65–3.38 Å
P ×4 at 0.3653 0.8398 0.5098; neighbours 4 S at 2.03–2.05 Å
P ×4 at 0.3464 0.1560 0.9866; neighbours 4 S at 2.03–2.06 Å
P ×4 at 0.1575 0.3951 0.9863; neighbours 4 S at 2.01–2.07 Å
P ×4 at 0.1664 0.8936 0.0071; neighbours 4 S at 2.01–2.06 Å
P ×4 at 0.5173 0.1501 0.7134; neighbours 4 S at 2.03–2.06 Å
P ×4 at 0.2127 0.3096 0.7167; neighbours 4 S at 2.02–2.07 Å
P ×4 at 0.2763 0.6458 0.2697; neighbours 4 S at 2.02–2.07 Å
P ×4 at 0.0059 0.6848 0.7700; neighbours 4 S at 2.03–2.06 Å
S ×4 at 0.3128 0.8904 0.5620; neighbours 1 P at 2.05 Å, 3 Bi at 2.90–3.28 Å
S ×4 at 0.4384 0.9484 0.5177; neighbours 1 P at 2.03 Å, 1 Bi at 2.80 Å, 1 Tl at 3.35 Å
S ×4 at 0.4181 0.7959 0.0456; neighbours 1 P at 2.04 Å, 1 Bi at 2.72 Å
S ×4 at 0.2867 0.8172 0.4098; neighbours 1 P at 2.05 Å, 2 Bi at 2.82–3.15 Å, 1 Tl at 3.34 Å
S ×4 at 0.4186 0.0487 0.9905; neighbours 1 P at 2.03 Å, 1 Bi at 2.85 Å, 1 Tl at 3.27 Å
S ×4 at 0.3580 0.2141 0.4429; neighbours 1 P at 2.04 Å, 1 Bi at 2.87 Å, 1 Tl at 3.26 Å
S ×4 at 0.2420 0.4008 0.4321; neighbours 1 P at 2.05 Å, 3 Bi at 2.82–3.36 Å
S ×4 at 0.3625 0.1881 0.0834; neighbours 1 P at 2.06 Å, 2 Bi at 2.87–3.01 Å, 1 Tl at 3.03 Å
S ×4 at 0.0860 0.9984 0.4823; neighbours 1 P at 2.01 Å, 1 Bi at 2.91 Å, 1 Tl at 3.24 Å
S ×4 at 0.2051 0.4414 0.9288; neighbours 1 P at 2.05 Å, 3 Bi at 2.87–3.33 Å
S ×4 at 0.1054 0.2423 0.4475; neighbours 1 P at 2.07 Å, 2 Bi at 2.77–3.04 Å
S ×4 at 0.2376 0.3670 0.0846; neighbours 1 P at 2.05 Å, 2 Bi at 2.83–3.15 Å, 1 Tl at 3.30 Å
S ×4 at 0.0978 0.0003 0.0088; neighbours 1 P at 2.01 Å, 1 Bi at 2.89 Å, 1 Tl at 3.29 Å
S ×4 at 0.1483 0.8648 0.9092; neighbours 1 P at 2.06 Å, 2 Bi at 2.79–3.14 Å, 1 Tl at 3.29 Å
S ×4 at 0.2724 0.5601 0.5657; neighbours 1 P at 2.04 Å, 3 Bi at 2.91–3.38 Å
S ×4 at 0.1519 0.7433 0.5445; neighbours 1 P at 2.06 Å, 2 Bi at 2.79–3.13 Å, 1 Tl at 3.55 Å
S ×4 at 0.3990 0.9441 0.2260; neighbours 1 P at 2.03 Å, 1 Bi at 2.89 Å, 2 Tl at 3.15–3.23 Å
S ×4 at 0.4622 0.7125 0.2363; neighbours 1 P at 2.06 Å, 1 Bi at 2.76 Å, 1 Tl at 3.09 Å
S ×4 at 0.5126 0.1663 0.6193; neighbours 1 P at 2.06 Å, 1 Bi at 2.70 Å, 1 Tl at 3.11 Å
S ×4 at 0.5800 0.9094 0.3020; neighbours 1 P at 2.04 Å, 1 Bi at 2.76 Å, 2 Tl at 3.31–3.45 Å
S ×4 at 0.1911 0.4184 0.7694; neighbours 1 P at 2.03 Å, 1 Bi at 2.88 Å, 2 Tl at 3.27–3.33 Å
S ×4 at 0.3046 0.3394 0.7099; neighbours 1 P at 2.02 Å, 1 Bi at 2.91 Å, 2 Tl at 3.28–3.55 Å
S ×4 at 0.1253 0.2984 0.6187; neighbours 1 P at 2.07 Å, 1 Bi at 2.67 Å, 2 Tl at 3.30–3.37 Å
S ×4 at 0.2227 0.1734 0.7661; neighbours 1 P at 2.06 Å, 1 Bi at 2.84 Å, 2 Tl at 3.05 Å
S ×4 at 0.1934 0.5974 0.2851; neighbours 1 P at 2.02 Å, 1 Bi at 3.05 Å, 2 Tl at 3.06–3.39 Å
S ×4 at 0.2805 0.5753 0.1904; neighbours 1 P at 2.03 Å, 1 Bi at 2.81 Å, 1 Tl at 3.24 Å
S ×4 at 0.2648 0.7005 0.7464; neighbours 1 P at 2.07 Å, 1 Bi at 2.73 Å, 2 Tl at 3.27 Å
S ×4 at 0.3730 0.8851 0.8570; neighbours 1 P at 2.06 Å, 1 Bi at 2.65 Å, 1 Tl at 3.23 Å
S ×4 at 0.1060 0.6352 0.7884; neighbours 1 P at 2.03 Å, 1 Bi at 2.90 Å, 2 Tl at 3.03–3.61 Å
S ×4 at 0.0046 0.6872 0.8618; neighbours 1 P at 2.05 Å, 1 Bi at 2.68 Å, 2 Tl at 3.30–3.50 Å
S ×4 at 0.0747 0.4084 0.2971; neighbours 1 P at 2.03 Å, 1 Bi at 2.77 Å, 1 Tl at 3.27 Å
S ×4 at 0.0163 0.1709 0.2708; neighbours 1 P at 2.06 Å, 1 Bi at 2.83 Å, 2 Tl at 3.12–3.24 Å
Volume 666.0 Å³ per formula unit, formation energy -216 kcal/mol

### Bi2P3Se9
Space group P2_1/c (No. 14), 56 atoms in the conventional cell
Cell: a = 9.548 Å, b = 7.438 Å, c = 22.617 Å, β = 113.24 °
Bi ×4 at 0.1129 0.8052 0.3544; neighbours 8 Se at 2.75–3.48 Å
Bi ×4 at 0.4340 0.9176 0.6618; neighbours 8 Se at 2.82–3.57 Å
P ×4 at 0.9240 0.9434 0.4530; neighbours 3 Se at 2.17–2.20 Å, 1 P at 2.21 Å
P ×4 at 0.5751 0.0637 0.1447; neighbours 3 Se at 2.18–2.20 Å, 1 P at 2.24 Å
P ×4 at 0.2548 0.1569 0.8140; neighbours 3 Se at 2.17–2.21 Å, 1 P at 2.24 Å
Se ×4 at 0.7226 0.7403 0.2718; neighbours 1 P at 2.17 Å, 3 Bi at 3.12–3.57 Å
Se ×4 at 0.0297 0.0437 0.7972; neighbours 1 P at 2.20 Å, 2 Bi at 2.87–3.35 Å
Se ×4 at 0.6573 0.8574 0.6079; neighbours 1 P at 2.21 Å, 2 Bi at 2.88–3.22 Å
Se ×4 at 0.6543 0.2344 0.7208; neighbours 1 P at 2.18 Å, 3 Bi at 3.09–3.37 Å
Se ×4 at 0.3495 0.5532 0.6198; neighbours 1 P at 2.18 Å, 1 Bi at 2.88 Å
Se ×4 at 0.6192 0.3482 0.5606; neighbours 1 P at 2.20 Å, 1 Bi at 2.77 Å
Se ×4 at 0.7016 0.5882 0.9589; neighbours 1 P at 2.19 Å, 1 Bi at 2.82 Å
Se ×4 at 0.9283 0.3660 0.8813; neighbours 1 P at 2.17 Å, 2 Bi at 3.21–3.23 Å
Se ×4 at 0.0247 0.8197 0.9491; neighbours 1 P at 2.20 Å, 1 Bi at 2.75 Å
Volume 369.0 Å³ per formula unit, formation energy -61 kcal/mol

### Bi2P3Se9
Space group P-1 (No. 2), 56 atoms in the conventional cell
Cell: a = 6.745 Å, b = 12.161 Å, c = 17.757 Å, α = 93.87 °, β = 90.30 °, γ = 91.46 °
Bi ×2 at 0.5285 0.3977 0.3816; neighbours 7 Se at 2.89–3.23 Å
Bi ×2 at 0.0715 0.4670 0.8136; neighbours 7 Se at 2.75–3.36 Å
Bi ×2 at 0.4283 0.9689 0.3110; neighbours 7 Se at 2.75–3.56 Å
Bi ×2 at 0.9785 0.8992 0.8859; neighbours 7 Se at 2.88–3.53 Å
P ×2 at 0.5668 0.9202 0.5133; neighbours 3 Se at 2.18–2.20 Å, 1 P at 2.24 Å
P ×2 at 0.5467 0.2526 0.1794; neighbours 3 Se at 2.17–2.19 Å, 1 P at 2.22 Å
P ×2 at 0.0596 0.4894 0.4418; neighbours 3 Se at 2.16–2.22 Å, 1 P at 2.22 Å
P ×2 at 0.0544 0.1643 0.7715; neighbours 3 Se at 2.16–2.22 Å, 1 P at 2.23 Å
P ×2 at 0.4259 0.4129 0.1501; neighbours 3 Se at 2.19–2.21 Å, 1 P at 2.22 Å
P ×2 at 0.9293 0.1745 0.8874; neighbours 3 Se at 2.18–2.22 Å, 1 P at 2.23 Å
Se ×2 at 0.1537 0.3771 0.0840; neighbours 1 P at 2.19 Å, 2 Bi at 2.99–3.53 Å
Se ×2 at 0.2991 0.1903 0.2444; neighbours 1 P at 2.18 Å, 2 Bi at 3.09–3.15 Å
Se ×2 at 0.6728 0.0600 0.8862; neighbours 1 P at 2.19 Å, 2 Bi at 2.88–3.56 Å
Se ×2 at 0.3190 0.2696 0.7788; neighbours 1 P at 2.17 Å, 1 Bi at 2.99 Å
Se ×2 at 0.1694 0.7746 0.3016; neighbours 1 P at 2.16 Å, 1 Bi at 2.90 Å
Se ×2 at 0.6505 0.1496 0.4116; neighbours 1 P at 2.18 Å, 2 Bi at 3.09–3.23 Å
Se ×2 at 0.3338 0.5949 0.4452; neighbours 1 P at 2.22 Å, 2 Bi at 2.93–3.20 Å
Se ×2 at 0.1434 0.6549 0.0822; neighbours 1 P at 2.18 Å, 1 Bi at 2.83 Å
Se ×2 at 0.3652 0.1684 0.5943; neighbours 1 P at 2.19 Å, 1 Bi at 2.83 Å
Se ×2 at 0.6415 0.4915 0.0770; neighbours 1 P at 2.20 Å, 1 Bi at 2.75 Å
Se ×2 at 0.1165 0.3168 0.4182; neighbours 1 P at 2.16 Å, 1 Bi at 3.01 Å
Se ×2 at 0.1970 0.7016 0.7477; neighbours 1 P at 2.19 Å, 2 Bi at 3.15–3.25 Å
Se ×2 at 0.8836 0.0128 0.2515; neighbours 1 P at 2.22 Å, 2 Bi at 2.88–3.29 Å
Se ×2 at 0.8389 0.5662 0.3725; neighbours 1 P at 2.19 Å, 2 Bi at 2.90–3.36 Å
Se ×2 at 0.3926 0.8327 0.9288; neighbours 1 P at 2.17 Å, 1 Bi at 3.03 Å
Se ×2 at 0.8286 0.8973 0.0485; neighbours 1 P at 2.22 Å, 2 Bi at 2.93–3.07 Å
Se ×2 at 0.1634 0.0292 0.4223; neighbours 1 P at 2.20 Å, 1 Bi at 2.75 Å
Se ×2 at 0.3733 0.5115 0.2569; neighbours 1 P at 2.21 Å, 2 Bi at 2.89–3.27 Å
Volume 363.2 Å³ per formula unit, formation energy -60 kcal/mol

### Sr3BiP
Space group Cm (No. 8), 10 atoms in the conventional cell
Cell: a = 16.053 Å, b = 4.673 Å, c = 6.100 Å, β = 111.86 °
Sr ×2 at 0.0017 0.0000 0.4011; neighbours 2 P at 3.13 Å, 2 Bi at 3.31 Å, 11 Sr at 4.03–4.73 Å
Sr ×2 at 0.9190 0.5000 0.8199; neighbours 2 P at 3.04 Å, 2 Bi at 3.25 Å, 7 Sr at 3.98–4.67 Å
Sr ×2 at 0.6859 0.0000 0.0843; neighbours 2 P at 3.10 Å, 2 Bi at 3.32 Å, 8 Sr at 3.98–4.73 Å
Bi ×2 at 0.8442 0.5000 0.2466; neighbours 6 Sr at 3.25–3.32 Å
P ×2 at 0.0496 0.0000 0.9480; neighbours 6 Sr at 3.04–3.13 Å
Volume 212.3 Å³ per formula unit, formation energy -114 kcal/mol

### PbBi
Space group C2 (No. 5), 4 atoms in the conventional cell
Cell: a = 3.467 Å, b = 6.012 Å, c = 5.758 Å, β = 90.19 °
Bi ×2 at 0.0000 0.3344 0.0000; neighbours 6 Bi at 3.47 Å, 6 Pb at 3.50–3.52 Å
Pb ×2 at 0.5000 0.4987 0.5000; neighbours 6 Pb at 3.47 Å, 6 Bi at 3.50–3.52 Å
Volume 60.0 Å³ per formula unit, formation energy 2 kcal/mol